Relaxed crystal structure (calculated, machine-learned potential, ±3 kJ/mol per atom)

### Sm4Bi2O
Space group I4/mmm (No. 139), 14 atoms in the conventional cell
Cell: a = 4.792 Å, c = 17.157 Å
Sm ×4 at 0.0000 0.5000 0.5000
Sm ×4 at 0.0000 0.0000 0.8308
Bi ×4 at 0.0000 0.0000 0.6356
O ×2 at 0.0000 0.0000 0.0000
Volume 197.0 Å³ per formula unit, formation energy -1106 kJ/mol

---

Relaxed crystal structures (±0.7 kcal/mol per atom)

BiSnO4
Space group I-4m2 (No. 119), 12 atoms in the conventional cell
Cell: a = 4.100 Å, c = 10.736 Å
Sn ×2 at 0.0000 0.5000 0.2500; neighbours 6 O at 2.07–2.09 Å
Bi ×2 at 0.5000 0.5000 0.5000; neighbours 6 O at 2.14–2.27 Å
O ×4 at 0.0000 0.5000 0.4431; neighbours 1 Sn at 2.07 Å, 2 Bi at 2.14 Å
O ×4 at 0.0000 0.0000 0.2115; neighbours 2 Sn at 2.09 Å, 1 Bi at 2.27 Å
Volume 90.3 Å³ per formula unit, formation energy -181 kcal/mol
Same arrangement of atoms: MnNbO4

Y3BiSn4O14
Space group R-3m (No. 166), 66 atoms in the conventional cell
Cell: a = 7.362 Å, c = 17.928 Å
Y ×9 at 0.8333 0.1667 0.6667; neighbours 8 O at 2.23–2.51 Å
Sn ×3 at 0.3333 0.6667 0.6667; neighbours 6 O at 2.04 Å
Sn ×9 at 0.1667 0.8333 0.8333; neighbours 6 O at 2.04 Å
Bi ×3 at 0.6667 0.3333 0.8333; neighbours 8 O at 2.32–2.54 Å
O ×6 at 0.6667 0.3333 0.9626; neighbours 3 Y at 2.23 Å, 1 Bi at 2.32 Å
O ×18 at 0.8614 0.1386 0.8031; neighbours 2 Sn at 2.04 Å, 1 Y at 2.47 Å, 1 Bi at 2.54 Å
O ×18 at 0.4739 0.5261 0.6121; neighbours 2 Sn at 2.04 Å, 2 Y at 2.51 Å
Volume 280.5 Å³ per formula unit, formation energy -1341 kcal/mol
Same arrangement of atoms: LaTb3Mo4O14, LaY3Ti4O14, Gd3BiRu4O14, Nd3HoZr4O14

ZnBi2SnO6
Space group P1 (No. 1), 10 atoms in the conventional cell
Cell: a = 5.682 Å, b = 5.698 Å, c = 5.700 Å, α = 116.95 °, β = 117.74 °, γ = 94.00 °
Zn ×1 at 0.0076 0.0438 0.0478; neighbours 4 O at 2.00–2.06 Å
Sn ×1 at 0.4987 0.5012 0.0002; neighbours 6 O at 2.00–2.14 Å
Bi ×1 at 0.7455 0.3577 0.5730; neighbours 6 O at 2.15–2.91 Å
Bi ×1 at 0.2741 0.8433 0.6143; neighbours 5 O at 2.15–2.82 Å
O ×1 at 0.6978 0.6751 0.4679; neighbours 1 Sn at 2.00 Å, 1 Bi at 2.15 Å
O ×1 at 0.3310 0.2695 0.5060; neighbours 1 Zn at 2.00 Å, 1 Sn at 2.13 Å, 2 Bi at 2.18–2.80 Å
O ×1 at 0.2699 0.7461 0.9379; neighbours 1 Sn at 2.01 Å, 2 Bi at 2.16–2.69 Å
O ×1 at 0.6802 0.1817 0.9745; neighbours 1 Zn at 2.01 Å, 1 Sn at 2.14 Å, 2 Bi at 2.15–2.91 Å
O ×1 at 0.8244 0.6950 0.0120; neighbours 1 Sn at 2.04 Å, 1 Zn at 2.06 Å, 2 Bi at 2.15–2.82 Å
O ×1 at 0.1709 0.1867 0.8665; neighbours 1 Zn at 2.04 Å, 1 Sn at 2.06 Å, 2 Bi at 2.15–2.76 Å
Volume 136.0 Å³ per formula unit, formation energy -349 kcal/mol